## Crystal structures (computed, ±6 kJ/mol per atom)

Er3Ni6Al2
Space group Im-3m (No. 229), 44 atoms in the conventional cell
Cell: a = 8.826 Å
Er ×12 at 0.0000 0.0000 0.2912; neighbours 8 Ni at 2.76–2.98 Å, 4 Al at 3.14 Å, 5 Er at 3.63–3.69 Å
Al ×8 at 0.7500 0.7500 0.7500; neighbours 6 Ni at 2.45 Å, 6 Er at 3.14 Å
Ni ×24 at 0.3349 0.0000 0.6651; neighbours 2 Al at 2.45 Å, 6 Ni at 2.55–2.91 Å, 4 Er at 2.76–2.98 Å
Volume 171.9 Å³ per formula unit, formation energy -612 kJ/mol

---

Pr3Zn2As6
Space group Pmmn (No. 59), 22 atoms in the conventional cell, origin choice 2
Cell: a = 3.969 Å, b = 11.965 Å, c = 10.156 Å
Pr ×2 at 0.2500 0.7500 0.7334; neighbours 8 As at 3.05–3.08 Å, 2 Zn at 3.30 Å, 4 Pr at 3.97–4.03 Å
Pr ×4 at 0.2500 0.4129 0.7284; neighbours 8 As at 2.99–3.08 Å, 3 Zn at 3.38–3.54 Å, 4 Pr at 3.90–4.03 Å
Zn ×4 at 0.7500 0.0960 0.9975; neighbours 4 As at 2.46–2.62 Å, 2 Zn at 3.04 Å, 4 Pr at 3.30–3.54 Å
As ×2 at 0.2500 0.2500 0.4958; neighbours 4 As at 2.81 Å, 4 Pr at 3.06 Å
As ×4 at 0.2500 0.9165 0.5024; neighbours 4 As at 2.81 Å, 4 Pr at 3.07 Å
As ×2 at 0.2500 0.7500 0.1625; neighbours 2 Zn at 2.46 Å, 4 Pr at 2.99 Å
As ×4 at 0.2500 0.4180 0.1521; neighbours 3 Zn at 2.54–2.62 Å, 4 Pr at 3.05–3.08 Å
Volume 241.2 Å³ per formula unit, formation energy -1122 kJ/mol

---

UAs2O12
Space group C2/c (No. 15), 240 atoms in the conventional cell
Cell: a = 32.145 Å, b = 10.781 Å, c = 10.781 Å, β = 109.51 °
U ×8 at 0.3751 0.9463 0.5716; neighbours 6 O at 1.76–2.36 Å
U ×8 at 0.3750 0.4459 0.6796; neighbours 6 O at 1.76–2.36 Å
As ×8 at 0.3044 0.1440 0.6528; neighbours 4 O at 1.64–1.79 Å
As ×8 at 0.3045 0.6442 0.4565; neighbours 4 O at 1.64–1.79 Å
As ×8 at 0.4458 0.9023 0.3401; neighbours 4 O at 1.64–1.79 Å
As ×8 at 0.5544 0.4020 0.4481; neighbours 4 O at 1.64–1.79 Å
O ×8 at 0.2501 0.5002 0.5442; neighbours 2 O at 1.44 Å
O ×4 at 0.5000 0.9563 0.7500; neighbours 2 O at 1.44 Å
O ×4 at 0.5000 0.4565 0.7500; neighbours 2 O at 1.43 Å
O ×8 at 0.2513 0.1085 0.5356; neighbours 1 O at 1.45 Å, 1 As at 1.79 Å
O ×8 at 0.2515 0.6094 0.4692; neighbours 1 O at 1.44 Å, 1 As at 1.79 Å
O ×8 at 0.4988 0.9668 0.3574; neighbours 1 O at 1.44 Å, 1 As at 1.79 Å
O ×8 at 0.5015 0.4674 0.3602; neighbours 1 O at 1.43 Å, 1 As at 1.79 Å
O ×8 at 0.3190 0.2496 0.3191
O ×8 at 0.4311 0.2509 0.4309
O ×8 at 0.3300 0.2674 0.6271; neighbours 1 As at 1.64 Å, 1 U at 2.36 Å
O ×8 at 0.3301 0.7681 0.5321; neighbours 1 As at 1.64 Å, 1 U at 2.36 Å
O ×8 at 0.4201 0.9534 0.4381; neighbours 1 As at 1.64 Å, 1 U at 2.36 Å
O ×8 at 0.5800 0.4522 0.5975; neighbours 1 As at 1.64 Å, 1 U at 2.36 Å
O ×8 at 0.2826 0.1831 0.7788; neighbours 1 O at 1.46 Å, 1 As at 1.77 Å
O ×8 at 0.2828 0.6817 0.2867; neighbours 1 O at 1.46 Å, 1 As at 1.77 Å
O ×8 at 0.4676 0.7546 0.4008; neighbours 1 O at 1.46 Å, 1 As at 1.77 Å
O ×8 at 0.5326 0.2540 0.4642; neighbours 1 O at 1.46 Å, 1 As at 1.77 Å
O ×8 at 0.3330 0.0154 0.6958; neighbours 1 As at 1.64 Å, 1 U at 2.32 Å
O ×8 at 0.3331 0.5154 0.4716; neighbours 1 As at 1.64 Å, 1 U at 2.32 Å
O ×8 at 0.4171 0.8879 0.1830; neighbours 1 As at 1.64 Å, 1 U at 2.32 Å
O ×8 at 0.5831 0.3881 0.3480; neighbours 1 As at 1.64 Å, 1 U at 2.32 Å
O ×8 at 0.4123 0.8616 0.7017; neighbours 1 U at 1.76 Å
O ×8 at 0.4123 0.3615 0.6236; neighbours 1 U at 1.76 Å
O ×8 at 0.3379 0.9609 0.9500; neighbours 1 U at 1.76 Å
O ×8 at 0.1622 0.9610 0.2733; neighbours 1 U at 1.76 Å
Volume 220.1 Å³ per formula unit, formation energy -1552 kJ/mol

---

Li3Ni2YO6
Space group P-1 (No. 2), 12 atoms in the conventional cell
Cell: a = 5.114 Å, b = 5.123 Å, c = 5.221 Å, α = 61.37 °, β = 82.28 °, γ = 72.97 °
Li ×2 at 0.5090 0.1764 0.6148; neighbours 5 O at 1.91–2.27 Å
Li ×1 at 0.5000 0.5000 0.0000; neighbours 6 O at 1.95–2.37 Å
Y ×1 at 0.0000 0.0000 0.0000; neighbours 6 O at 2.19–2.27 Å
Ni ×2 at 0.9998 0.3359 0.3354; neighbours 6 O at 1.92–2.18 Å
O ×2 at 0.7643 0.7253 0.9604; neighbours 2 Ni at 1.92–2.18 Å, 2 Li at 1.95–2.27 Å, 1 Y at 2.19 Å
O ×2 at 0.2228 0.5590 0.3797; neighbours 2 Ni at 1.94 Å, 3 Li at 2.00–2.37 Å, 1 Y at 2.27 Å
O ×2 at 0.2338 0.8998 0.6578; neighbours 3 Li at 1.91–2.20 Å, 2 Ni at 1.92–2.15 Å, 1 Y at 2.20 Å
Volume 114.8 Å³ per formula unit, formation energy -2362 kJ/mol

---

IBr2
Space group P4_2/mnm (No. 136), 6 atoms in the conventional cell
Cell: a = 8.489 Å, c = 3.345 Å
I ×2 at 0.0000 0.0000 0.0000; neighbours 2 Br at 2.62 Å
Br ×4 at 0.2186 0.2186 0.0000; neighbours 1 I at 2.62 Å
Volume 120.5 Å³ per formula unit, formation energy 51 kJ/mol

---

CeZnSn
Space group P6_3/mmc (No. 194), 12 atoms in the conventional cell
Cell: a = 4.533 Å, c = 16.696 Å
Ce ×2 at 0.0000 0.0000 0.2500; neighbours 6 Zn at 3.07 Å, 6 Sn at 3.44 Å, 8 Ce at 4.17–4.53 Å
Ce ×2 at 0.0000 0.0000 0.0000; neighbours 6 Sn at 3.26 Å, 6 Zn at 3.67 Å, 8 Ce at 4.17–4.53 Å
Zn ×4 at 0.3333 0.6667 0.3459; neighbours 3 Sn at 2.69 Å, 6 Ce at 3.07–3.67 Å
Sn ×4 at 0.3333 0.6667 0.6167; neighbours 3 Zn at 2.69 Å, 6 Ce at 3.26–3.44 Å
Volume 74.3 Å³ per formula unit, formation energy -219 kJ/mol

---

SrMg14Al
Space group P-6m2 (No. 187), 16 atoms in the conventional cell
Cell: a = 6.520 Å, c = 10.411 Å
Sr ×1 at 0.6667 0.3333 0.5000; neighbours 12 Mg at 3.26–3.35 Å
Mg ×3 at 0.6572 0.8286 0.0000; neighbours 10 Mg at 3.09–3.35 Å, 2 Al at 3.26 Å
Mg ×3 at 0.6807 0.8404 0.5000; neighbours 10 Mg at 3.12–3.40 Å, 2 Sr at 3.26 Å
Mg ×6 at 0.8341 0.1659 0.2338; neighbours 1 Al at 3.08 Å, 10 Mg at 3.09–3.33 Å, 1 Sr at 3.35 Å
Mg ×2 at 0.3333 0.6667 0.2596; neighbours 12 Mg at 3.18–3.27 Å
Al ×1 at 0.6667 0.3333 0.0000; neighbours 12 Mg at 3.08–3.26 Å
Volume 383.3 Å³ per formula unit, formation energy 75 kJ/mol

---

UCo2Si2
Space group I4/mmm (No. 139), 10 atoms in the conventional cell
Cell: a = 3.884 Å, c = 9.610 Å
U ×2 at 0.5000 0.5000 0.5000; neighbours 10 Si at 3.00–3.61 Å, 8 Co at 3.09 Å, 4 U at 3.88 Å
Co ×4 at 0.5000 0.0000 0.7500; neighbours 4 Si at 2.28 Å, 4 Co at 2.75 Å, 4 U at 3.09 Å
Si ×4 at 0.0000 0.0000 0.6248; neighbours 4 Co at 2.28 Å, 1 Si at 2.40 Å, 5 U at 3.00–3.61 Å
Volume 72.5 Å³ per formula unit, formation energy -326 kJ/mol